Relaxed crystal structures (computed, from a machine-learned potential, ±1.2 kcal/mol per atom)

MnCoGa2
Space group Fm-3m (No. 225), 16 atoms in the conventional cell
Cell: a = 5.932 Å
Mn ×4 at 0.0000 0.5000 0.0000; neighbours 8 Ga at 2.57 Å, 6 Co at 2.97 Å
Ga ×8 at 0.7500 0.2500 0.2500; neighbours 4 Mn at 2.57 Å, 4 Co at 2.57 Å, 6 Ga at 2.97 Å
Co ×4 at 0.5000 0.5000 0.0000; neighbours 8 Ga at 2.57 Å, 6 Mn at 2.97 Å
Volume 52.2 Å³ per formula unit, formation energy -17 kcal/mol
Same arrangement of atoms: TiRh2Cu, LiPt2Ge, ScPd2Pb, Rh2ZnIn

NaLiMgPO4F
Space group P2_1/c (No. 14), 36 atoms in the conventional cell
Cell: a = 6.789 Å, b = 11.153 Å, c = 4.980 Å, β = 90.15 °
Na ×4 at 0.4871 0.3340 0.2559; neighbours 5 O at 2.36–2.58 Å, 2 F at 2.47–2.62 Å
Li ×4 at 0.2647 0.4213 0.7622; neighbours 1 F at 1.89 Å, 3 O at 1.95–2.00 Å
Mg ×4 at 0.9802 0.6713 0.7629; neighbours 2 F at 1.99–2.04 Å, 4 O at 2.03–2.06 Å
P ×4 at 0.2463 0.5819 0.2712; neighbours 4 O at 1.53–1.55 Å
O ×4 at 0.4588 0.6247 0.2394; neighbours 1 P at 1.53 Å, 1 Li at 1.95 Å, 3 Na at 2.36–2.58 Å
O ×4 at 0.1085 0.6717 0.1309; neighbours 1 P at 1.54 Å, 2 Mg at 2.03–2.06 Å
O ×4 at 0.1965 0.5737 0.5734; neighbours 1 P at 1.55 Å, 1 Li at 2.00 Å, 1 Mg at 2.06 Å, 1 Na at 2.53 Å
O ×4 at 0.2190 0.4581 0.1414; neighbours 1 P at 1.54 Å, 1 Li at 1.96 Å, 1 Mg at 2.04 Å, 1 Na at 2.36 Å
F ×4 at 0.8008 0.7892 0.9599; neighbours 1 Li at 1.89 Å, 2 Mg at 1.99–2.04 Å, 2 Na at 2.47–2.62 Å
Volume 94.3 Å³ per formula unit, formation energy -613 kcal/mol